## Crystal structures (calculated, machine-learned potential, ±0.05 eV/atom)

CeSbSe
Space group Pnma (No. 62), 12 atoms in the conventional cell
Cell: a = 18.140 Å, b = 4.193 Å, c = 4.194 Å
Ce ×4 at 0.3524 0.2500 0.2480; neighbours 5 Se at 3.03 Å, 4 Sb at 3.40 Å
Sb ×4 at 0.0000 0.7500 0.2485; neighbours 4 Sb at 2.96–2.97 Å, 4 Ce at 3.40 Å
Se ×4 at 0.1854 0.2500 0.2480; neighbours 5 Ce at 3.03 Å
Volume 79.8 Å³ per formula unit, formation energy -1.689 eV/atom

---

GdY3
Space group Pm-3m (No. 221), 4 atoms in the conventional cell
Cell: a = 5.063 Å
Gd ×1 at 0.0000 0.0000 0.0000; neighbours 12 Y at 3.58 Å
Y ×3 at 0.5000 0.0000 0.5000; neighbours 8 Y at 3.58 Å, 4 Gd at 3.58 Å
Volume 129.8 Å³ per formula unit, formation energy 0.059 eV/atom
Same arrangement of atoms: Ba3Yb, Ho3Pu, Ni3Bi, Y3Bi

---

Pr2Fe12P7
Space group P-6 (No. 174), 21 atoms in the conventional cell
Cell: a = 9.065 Å, c = 3.674 Å
Pr ×1 at 0.3333 0.6667 0.0000; neighbours 9 P at 2.91–3.71 Å, 12 Fe at 3.01–3.19 Å, 2 Pr at 3.67 Å
Pr ×1 at 0.6667 0.3333 0.5000; neighbours 9 P at 2.88–3.76 Å, 12 Fe at 3.00–3.54 Å, 2 Pr at 3.67 Å
Fe ×3 at 0.4254 0.3695 0.0000; neighbours 4 P at 2.29 Å, 5 Fe at 2.45–2.80 Å, 3 Pr at 3.00–3.19 Å
Fe ×3 at 0.1520 0.8802 0.0000; neighbours 4 P at 2.14–2.30 Å, 7 Fe at 2.45–2.70 Å, 1 Pr at 3.10 Å
Fe ×3 at 0.3834 0.9514 0.5000; neighbours 4 P at 2.27–2.34 Å, 5 Fe at 2.61–2.68 Å, 3 Pr at 3.01–3.11 Å
Fe ×3 at 0.2158 0.1175 0.5000; neighbours 5 P at 2.29–2.56 Å, 9 Fe at 2.62–2.94 Å, 1 Pr at 3.54 Å
P ×3 at 0.4070 0.1082 0.0000; neighbours 7 Fe at 2.20–2.56 Å, 3 Pr at 2.88–3.71 Å
P ×3 at 0.1102 0.7115 0.5000; neighbours 7 Fe at 2.29–2.34 Å, 3 Pr at 2.91–3.76 Å
P ×1 at 0.0000 0.0000 0.0000; neighbours 9 Fe at 2.14–2.50 Å
Volume 261.4 Å³ per formula unit, formation energy -0.631 eV/atom
Same arrangement of atoms: Tb2Fe12P7, Ce2Ni12P7, Nd2Co12P7, Nd2Ni12P7

---

BaNpO3
Space group Pm-3m (No. 221), 5 atoms in the conventional cell
Cell: a = 4.413 Å
Ba ×1 at 0.0000 0.0000 0.0000; neighbours 12 O at 3.12 Å
Np ×1 at 0.5000 0.5000 0.5000; neighbours 6 O at 2.21 Å
O ×3 at 0.5000 0.0000 0.5000; neighbours 2 Np at 2.21 Å, 4 Ba at 3.12 Å
Volume 85.9 Å³ per formula unit, formation energy -3.396 eV/atom
Same arrangement of atoms: NaBeH3, RbAgCl3, YbTaO3, CsCdCl3